## Relaxed crystal structures (calculated, ±0.05 eV per atom)

SmFe6Ga6
Space group Immm (No. 71), 26 atoms in the conventional cell
Cell: a = 5.029 Å, b = 8.529 Å, c = 8.664 Å
Sm ×2 at 0.0000 0.5000 0.5000; neighbours 8 Ga at 2.86–2.99 Å, 12 Fe at 3.26–3.29 Å
Ga ×4 at 0.0000 0.1644 0.5000; neighbours 6 Fe at 2.61–2.64 Å, 3 Ga at 2.80–3.05 Å, 1 Sm at 2.86 Å
Ga ×4 at 0.5000 0.0000 0.3456; neighbours 6 Fe at 2.57–2.61 Å, 3 Ga at 2.68–2.86 Å, 1 Sm at 2.99 Å
Ga ×4 at 0.0000 0.0000 0.8124; neighbours 6 Fe at 2.53–2.63 Å, 4 Ga at 2.86–3.05 Å, 2 Sm at 2.99 Å
Fe ×8 at 0.2500 0.2500 0.2500; neighbours 4 Fe at 2.51 Å, 6 Ga at 2.53–2.61 Å, 2 Sm at 3.29 Å
Fe ×4 at 0.5000 0.7426 0.5000; neighbours 4 Fe at 2.51 Å, 6 Ga at 2.57–2.64 Å, 2 Sm at 3.26 Å
Volume 185.8 Å³ per formula unit, formation energy -4.09 eV per formula unit

---

Li4NiCr3O8
Space group C2/m (No. 12), 64 atoms in the conventional cell
Cell: a = 10.018 Å, b = 5.744 Å, c = 10.085 Å, β = 109.62 °
Li ×4 at 0.7409 0.5000 0.2414; neighbours 6 O at 2.03–2.25 Å
Li ×4 at 0.7485 0.5000 0.7508; neighbours 6 O at 2.07–2.15 Å
Li ×8 at 0.5025 0.7432 0.2479; neighbours 6 O at 2.08–2.17 Å
Cr ×2 at 0.5000 0.0000 0.0000; neighbours 6 O at 1.97–1.99 Å
Cr ×2 at 0.0000 0.5000 0.5000; neighbours 6 O at 1.98 Å
Cr ×4 at 0.7500 0.2500 0.0000; neighbours 6 O at 1.97–1.98 Å
Cr ×4 at 0.7500 0.2500 0.5000; neighbours 6 O at 1.97 Å
Ni ×2 at 0.0000 0.0000 0.5000; neighbours 6 O at 1.91–2.09 Å
Ni ×2 at 0.5000 0.5000 0.0000; neighbours 6 O at 2.02 Å
O ×4 at 0.6316 0.5000 0.8858; neighbours 2 Cr at 1.97 Å, 1 Ni at 2.02 Å, 3 Li at 2.07 Å
O ×4 at 0.6355 0.5000 0.3818; neighbours 2 Cr at 1.97 Å, 3 Li at 2.03–2.08 Å, 1 Ni at 2.09 Å
O ×4 at 0.6281 0.0000 0.8855; neighbours 3 Cr at 1.98 Å, 3 Li at 2.12 Å
O ×4 at 0.6278 0.0000 0.3870; neighbours 3 Cr at 1.98 Å, 3 Li at 2.13–2.15 Å
O ×8 at 0.6242 0.2446 0.1141; neighbours 2 Cr at 1.97 Å, 1 Ni at 2.02 Å, 3 Li at 2.04–2.10 Å
O ×8 at 0.1177 0.7589 0.6086; neighbours 1 Ni at 1.91 Å, 2 Cr at 1.98 Å, 3 Li at 2.10–2.25 Å
Volume 136.7 Å³ per formula unit, formation energy -35.15 eV per formula unit

---

K3H12B12I
Space group R-3m (No. 166), 84 atoms in the conventional cell
Cell: a = 10.044 Å, c = 11.093 Å
K ×9 at 0.1667 0.8333 0.3333; neighbours 4 H at 2.89 Å, 2 I at 3.44 Å, 4 B at 3.47 Å
B ×18 at 0.4762 0.2381 0.3621; neighbours 1 H at 1.20 Å, 5 B at 1.77 Å
B ×18 at 0.9413 0.0587 0.1210; neighbours 1 H at 1.19 Å, 5 B at 1.77 Å, 2 K at 3.47 Å
H ×18 at 0.1707 0.8293 0.6161; neighbours 1 B at 1.20 Å
H ×18 at 0.1002 0.8998 0.7934; neighbours 1 B at 1.19 Å, 2 K at 2.89 Å
I ×3 at 0.0000 0.0000 0.5000; neighbours 6 K at 3.44 Å
Volume 323.1 Å³ per formula unit, formation energy -13.23 eV per formula unit